## Crystal structure (calculated, ±0.05 eV/atom)

### FeH4AsO6
Space group Pbca (No. 61), 96 atoms in the conventional cell
Cell: a = 8.892 Å, b = 9.994 Å, c = 10.265 Å
Fe ×8 at 0.6460 0.8154 0.8750; neighbours 6 O at 1.94–2.11 Å
As ×8 at 0.5362 0.1340 0.8469; neighbours 4 O at 1.68 Å
H ×8 at 0.6898 0.8262 0.6307; neighbours 1 O at 0.98 Å
H ×8 at 0.8340 0.9050 0.6853; neighbours 1 O at 0.98 Å
H ×8 at 0.8686 0.9055 0.0320; neighbours 1 O at 0.97 Å
H ×8 at 0.8068 0.0225 0.9406; neighbours 1 O at 0.98 Å
O ×8 at 0.5041 0.9688 0.8586; neighbours 1 As at 1.68 Å, 1 Fe at 1.99 Å
O ×8 at 0.7153 0.1614 0.8917; neighbours 1 As at 1.68 Å, 1 Fe at 1.98 Å
O ×8 at 0.5071 0.1921 0.6956; neighbours 1 As at 1.68 Å, 1 Fe at 1.97 Å
O ×8 at 0.4163 0.2158 0.9461; neighbours 1 As at 1.69 Å, 1 Fe at 1.94 Å
O ×8 at 0.7274 0.8844 0.7009; neighbours 2 H at 0.98 Å, 1 Fe at 2.05 Å
O ×8 at 0.8307 0.9265 0.9458; neighbours 2 H at 0.97 Å, 1 Fe at 2.11 Å
Volume 114.0 Å³ per formula unit, formation energy -1.365 eV/atom